## Crystal structures (computed, machine-learned potential, ±0.7 kcal/mol per atom)

Na3Mg2Ta4P9O36
Space group P3c1 (No. 158), 108 atoms in the conventional cell
Cell: a = 8.626 Å, c = 22.011 Å
Na ×2 at 0.6667 0.3333 0.4960
Na ×2 at 0.3333 0.6667 0.8227
Na ×2 at 0.0000 0.0000 0.1662
Mg ×2 at 0.6667 0.3333 0.3577
Mg ×2 at 0.3333 0.6667 0.6883
Ta ×2 at 0.6667 0.3333 0.6492
Ta ×2 at 0.3333 0.6667 0.9763
Ta ×2 at 0.0000 0.0000 0.0211
Ta ×2 at 0.0000 0.0000 0.3077
P ×6 at 0.9585 0.3393 0.2543
P ×6 at 0.6195 0.6635 0.5845
P ×6 at 0.2914 0.0003 0.9158
O ×6 at 0.8647 0.3431 0.3098
O ×6 at 0.4692 0.3076 0.6954
O ×6 at 0.5462 0.7041 0.6385
O ×6 at 0.1366 0.6488 0.0253
O ×6 at 0.1783 0.9893 0.9720
O ×6 at 0.8026 0.9787 0.3598
O ×6 at 0.6985 0.1658 0.4187
O ×6 at 0.6285 0.4901 0.5877
O ×6 at 0.3575 0.4965 0.7455
O ×6 at 0.3072 0.8294 0.9192
O ×6 at 0.0010 0.8170 0.0743
O ×6 at 0.9722 0.1628 0.2541
Volume 709.1 Å³ per formula unit, formation energy -3447 kcal/mol
Same arrangement of atoms: Na3Ca2Nb4P9O36, Na3Zn2Ta4P9O36

Na9Mg4Ta2P9O36
Space group P1 (No. 1), 120 atoms in the conventional cell
Cell: a = 8.779 Å, b = 12.516 Å, c = 15.216 Å, α = 65.84 °, β = 73.50 °, γ = 89.90 °
Na: neighbours 6 to 10 O at 2.25–3.05 Å
Mg: neighbours 6 O at 1.95–2.18 Å
Ta: neighbours 6 O at 1.89–2.07 Å
P: neighbours 4 O at 1.48–1.63 Å
O: neighbours 1 P at 1.48–1.63 Å, 0 to 1 Ta at 1.89–2.07 Å, 0 to 3 Na at 2.25–3.05 Å, 0 to 1 Mg at 1.95–2.18 Å
Volume 725.0 Å³ per formula unit, formation energy -3795 kcal/mol